Relaxed crystal structure (calculated, ±6 kJ/mol per atom)

PuAu3
Space group Fm-3m (No. 225), 16 atoms in the conventional cell
Cell: a = 6.854 Å
Pu ×4 at 0.0000 0.5000 0.5000; neighbours 14 Au at 2.97–3.43 Å
Au ×8 at 0.2500 0.7500 0.7500; neighbours 4 Pu at 2.97 Å, 4 Au at 2.97 Å
Au ×4 at 0.0000 0.5000 0.0000; neighbours 8 Au at 2.97 Å, 6 Pu at 3.43 Å
Volume 80.5 Å³ per formula unit, formation energy -157 kJ/mol
Same arrangement of atoms: CsSr3, CeCd3, EuCd3, PtGa3

* * *

Relaxed crystal structure (±0.05 eV per atom)

Rb2Au3
Space group Immm (No. 71), 10 atoms in the conventional cell
Cell: a = 4.921 Å, b = 5.462 Å, c = 10.461 Å
Rb ×4 at 0.5000 0.5000 0.3022; neighbours 10 Au at 3.43–4.01 Å, 9 Rb at 3.83–5.46 Å
Au ×4 at 0.0000 0.2523 0.5000; neighbours 4 Au at 2.71–2.82 Å, 6 Rb at 3.45–3.49 Å
Au ×2 at 0.0000 0.5000 0.0000; neighbours 4 Au at 2.82 Å, 8 Rb at 3.43–4.01 Å
Volume 140.6 Å³ per formula unit, formation energy -0.76 eV per formula unit